## Crystal structures (computed, ±0.03 eV/atom)

### Ce2TiO5
Space group Cc (No. 9), 32 atoms in the conventional cell
Cell: a = 11.154 Å, b = 5.446 Å, c = 7.702 Å, β = 110.68 °
Ce ×4 at 0.6700 0.0267 0.3355; neighbours 7 O at 2.30–2.64 Å
Ce ×4 at 0.8306 0.5268 0.1693; neighbours 7 O at 2.30–2.63 Å
Ti ×4 at 0.5001 0.4914 0.4829; neighbours 6 O at 1.85–2.20 Å
O ×4 at 0.8588 0.2419 0.4035; neighbours 1 Ti at 2.01 Å, 3 Ce at 2.30–2.52 Å
O ×4 at 0.6348 0.7365 0.5405; neighbours 1 Ti at 1.94 Å, 3 Ce at 2.36–2.52 Å
O ×4 at 0.9993 0.8847 0.2550; neighbours 2 Ti at 1.85–2.20 Å, 2 Ce at 2.63 Å
O ×4 at 0.8642 0.2395 0.9640; neighbours 1 Ti at 1.94 Å, 3 Ce at 2.35–2.51 Å
O ×4 at 0.6425 0.7455 0.0992; neighbours 1 Ti at 2.00 Å, 3 Ce at 2.30–2.49 Å
Volume 109.4 Å³ per formula unit, formation energy -3.607 eV/atom

---

### Zn4Si2O9
Space group Cm (No. 8), 30 atoms in the conventional cell
Cell: a = 9.695 Å, b = 10.808 Å, c = 5.135 Å, β = 121.48 °
Zn ×4 at 0.2040 0.8374 0.2088; neighbours 4 O at 1.94–1.97 Å
Zn ×4 at 0.7942 0.1634 0.8026; neighbours 4 O at 1.94–1.98 Å
Si ×4 at 0.4978 0.3550 0.5139; neighbours 4 O at 1.62 Å
O ×4 at 0.6598 0.2967 0.8021; neighbours 1 Si at 1.62 Å, 2 Zn at 1.94 Å
O ×4 at 0.3368 0.7057 0.4826; neighbours 1 Si at 1.62 Å, 2 Zn at 1.94 Å
O ×4 at 0.4992 0.3357 0.2029; neighbours 1 Si at 1.62 Å, 2 Zn at 1.97 Å
O ×2 at 0.3074 0.0000 0.3110; neighbours 2 Zn at 1.95 Å
O ×2 at 0.7131 0.0000 0.8125; neighbours 2 Zn at 1.94 Å
O ×2 at 0.9961 0.0000 0.5951; neighbours 2 Si at 1.62 Å
Volume 229.4 Å³ per formula unit, formation energy -2.059 eV/atom

---

### TlRe6Se8Cl3
Space group P-1 (No. 2), 36 atoms in the conventional cell
Cell: a = 8.860 Å, b = 8.944 Å, c = 11.021 Å, α = 109.63 °, β = 90.14 °, γ = 94.80 °
Tl ×2 at 0.3389 0.0444 0.1390; neighbours 5 Cl at 3.05–3.24 Å, 3 Se at 3.67–3.80 Å
Re ×2 at 0.2657 0.2995 0.8151; neighbours 1 Cl at 2.41 Å, 4 Se at 2.50–2.52 Å, 4 Re at 2.61–2.66 Å
Re ×2 at 0.9486 0.8621 0.3510; neighbours 5 Se at 2.51–2.62 Å, 4 Re at 2.61 Å
Re ×2 at 0.0081 0.6075 0.1607; neighbours 5 Se at 2.51–2.62 Å, 4 Re at 2.61 Å
Re ×2 at 0.0086 0.6045 0.3971; neighbours 5 Se at 2.51–2.62 Å, 4 Re at 2.62–2.64 Å
Re ×2 at 0.7942 0.4379 0.2315; neighbours 1 Cl at 2.41 Å, 4 Se at 2.50–2.52 Å, 4 Re at 2.61–2.66 Å
Re ×2 at 0.7312 0.6973 0.4215; neighbours 1 Cl at 2.38 Å, 4 Se at 2.50–2.52 Å, 4 Re at 2.61–2.65 Å
Se ×2 at 0.0573 0.1584 0.4178; neighbours 4 Re at 2.51–2.62 Å
Se ×2 at 0.7796 0.4433 0.4602; neighbours 4 Re at 2.51–2.62 Å
Se ×2 at 0.2104 0.7685 0.3240; neighbours 3 Re at 2.52 Å, 1 Tl at 3.80 Å
Se ×2 at 0.3178 0.0586 0.6292; neighbours 3 Re at 2.50 Å
Se ×2 at 0.4671 0.4648 0.7439; neighbours 3 Re at 2.51–2.52 Å
Se ×2 at 0.2201 0.5536 0.9930; neighbours 4 Re at 2.50–2.62 Å
Se ×2 at 0.0492 0.1415 0.8782; neighbours 3 Re at 2.51 Å, 1 Tl at 3.67 Å
Se ×2 at 0.0635 0.3636 0.2109; neighbours 3 Re at 2.51 Å, 1 Tl at 3.79 Å
Cl ×2 at 0.6965 0.1619 0.1579; neighbours 1 Re at 2.41 Å, 2 Tl at 3.17–3.24 Å
Cl ×2 at 0.4414 0.2343 0.9532; neighbours 1 Re at 2.41 Å, 2 Tl at 3.16–3.19 Å
Cl ×2 at 0.5517 0.7552 0.5879; neighbours 1 Re at 2.38 Å, 1 Tl at 3.05 Å
Volume 409.6 Å³ per formula unit, formation energy -0.602 eV/atom

---

### YbSmS2
Space group R-3m (No. 166), 12 atoms in the conventional cell
Cell: a = 4.034 Å, c = 19.785 Å
Yb ×3 at 0.6667 0.3333 0.8333; neighbours 6 S at 2.82 Å
Sm ×3 at 0.3333 0.6667 0.6667; neighbours 6 S at 2.88 Å
S ×6 at 0.0000 0.0000 0.7527; neighbours 3 Yb at 2.82 Å, 3 Sm at 2.88 Å
Volume 92.9 Å³ per formula unit, formation energy -2.382 eV/atom
Same arrangement of atoms: NaYbSe2, MgMnO2, SrMgO2, CrTiN2

---

### Mg3Si4Sb2O14
Space group Cc (No. 9), 92 atoms in the conventional cell
Cell: a = 16.555 Å, b = 8.161 Å, c = 10.430 Å, β = 122.26 °
Mg ×4 at 0.1671 0.8195 0.8940; neighbours 4 O at 1.90–2.12 Å
Mg ×4 at 0.8461 0.8800 0.6322; neighbours 5 O at 2.00–2.28 Å
Mg ×4 at 0.9937 0.4345 0.2647; neighbours 4 O at 1.94–2.11 Å
Si ×4 at 0.8123 0.7632 0.2958; neighbours 4 O at 1.60–1.67 Å
Si ×4 at 0.3759 0.0893 0.8848; neighbours 4 O at 1.62–1.66 Å
Si ×4 at 0.6927 0.2439 0.2082; neighbours 4 O at 1.57–1.66 Å
Si ×4 at 0.6232 0.9135 0.1349; neighbours 4 O at 1.57–1.67 Å
Sb ×4 at 0.0010 0.7973 0.2145; neighbours 4 O at 1.94–2.31 Å
Sb ×4 at 0.0142 0.0529 0.9944; neighbours 4 O at 2.00–2.18 Å
O ×4 at 0.0784 0.6835 0.7198; neighbours 1 Si at 1.63 Å, 2 Mg at 1.95 Å
O ×4 at 0.9222 0.0479 0.5552; neighbours 2 Sb at 1.94–2.10 Å, 1 Mg at 2.28 Å
O ×4 at 0.0577 0.4682 0.9649; neighbours 1 Si at 1.57 Å, 1 Mg at 1.94 Å
O ×4 at 0.0899 0.1561 0.6391; neighbours 1 Si at 1.66 Å, 2 Sb at 2.04–2.18 Å
O ×4 at 0.7698 0.3555 0.3486; neighbours 2 Si at 1.62–1.65 Å
O ×4 at 0.3790 0.5893 0.7873; neighbours 1 Si at 1.67 Å, 1 Sb at 2.15 Å, 1 Mg at 2.21 Å
O ×4 at 0.2067 0.7095 0.6464; neighbours 2 Si at 1.62–1.66 Å
O ×4 at 0.1756 0.4328 0.7576; neighbours 2 Si at 1.61–1.67 Å
O ×4 at 0.0599 0.0293 0.3632; neighbours 2 Sb at 2.00–2.31 Å, 1 Mg at 2.04 Å
O ×4 at 0.7207 0.2188 0.0870; neighbours 1 Si at 1.57 Å, 2 Mg at 1.90–2.03 Å
O ×4 at 0.8591 0.5871 0.2947; neighbours 2 Si at 1.64–1.66 Å
O ×4 at 0.8019 0.7586 0.4395; neighbours 1 Si at 1.60 Å, 2 Mg at 2.00–2.12 Å
O ×4 at 0.9402 0.5822 0.0699; neighbours 1 Si at 1.63 Å, 1 Mg at 2.11 Å, 1 Sb at 2.18 Å
O ×4 at 0.9126 0.7103 0.8030; neighbours 1 Si at 1.62 Å, 2 Mg at 1.98–2.05 Å
Volume 297.9 Å³ per formula unit, formation energy -2.660 eV/atom

---

### NaAlCO5
Space group Ima2 (No. 46), 32 atoms in the conventional cell
Cell: a = 7.851 Å, b = 9.170 Å, c = 5.607 Å
Na ×4 at 0.5000 0.5000 0.5497; neighbours 6 O at 2.30–2.77 Å
Al ×4 at 0.2500 0.7097 0.2171; neighbours 5 O at 1.81–1.87 Å
C ×4 at 0.2500 0.4290 0.0122; neighbours 3 O at 1.26–1.28 Å
O ×4 at 0.2500 0.2898 0.0203; neighbours 1 C at 1.28 Å
O ×4 at 0.2500 0.5060 0.2008; neighbours 1 C at 1.27 Å, 1 Al at 1.87 Å, 2 Na at 2.77 Å
O ×4 at 0.7500 0.5245 0.8007; neighbours 1 C at 1.26 Å, 2 Na at 2.43 Å
O ×8 at 0.1129 0.7723 0.9776; neighbours 2 Al at 1.81 Å, 1 Na at 2.30 Å
Volume 100.9 Å³ per formula unit, formation energy -1.712 eV/atom

## Crystal structures (±1.2 kcal/mol per atom)

### KNaH6TeO6
Space group P31c (No. 159), 30 atoms in the conventional cell
Cell: a = 6.491 Å, c = 8.843 Å
K ×2 at 0.6667 0.3333 0.2907
Na ×2 at 0.3333 0.6667 0.2201
Te ×2 at 0.0000 0.0000 0.2594
H ×6 at 0.3719 0.0562 0.9888
H ×6 at 0.5889 0.0220 0.9992
O ×6 at 0.0899 0.8021 0.3551
O ×6 at 0.0047 0.4537 0.0568
Volume 161.3 Å³ per formula unit, formation energy -474 kcal/mol

---

### SnGe4Te4Se
Space group R3m (No. 160), 30 atoms in the conventional cell
Cell: a = 4.155 Å, c = 53.460 Å
Sn ×3 at 0.0000 0.0000 0.5938
Ge ×3 at 0.6667 0.3333 0.5305
Ge ×3 at 0.3333 0.6667 0.4640
Ge ×3 at 0.0000 0.0000 0.3977
Ge ×3 at 0.3333 0.6667 0.6648
Te ×3 at 0.0000 0.0000 0.5027
Te ×3 at 0.6667 0.3333 0.4363
Te ×3 at 0.3333 0.6667 0.3700
Te ×3 at 0.6667 0.3333 0.6371
Se ×3 at 0.3333 0.6667 0.5664
Volume 266.4 Å³ per formula unit, formation energy -32 kcal/mol

---

### BaMn3P3O12
Space group Imma (No. 74), 76 atoms in the conventional cell
Cell: a = 10.307 Å, b = 13.936 Å, c = 6.685 Å
Ba ×4 at 0.0000 0.7500 0.8869
Mn ×8 at 0.2500 0.1323 0.7500
Mn ×4 at 0.5000 0.0000 0.0000
P ×4 at 0.0000 0.7500 0.3992
P ×8 at 0.2500 0.9290 0.7500
O ×8 at 0.0000 0.8405 0.5262
O ×8 at 0.8814 0.7500 0.2573
O ×16 at 0.2893 0.8692 0.5709
O ×16 at 0.1370 0.0012 0.6992
Volume 240.1 Å³ per formula unit, formation energy -1167 kcal/mol

---

### NbPt
Space group Pmma (No. 51), 4 atoms in the conventional cell
Cell: a = 4.594 Å, b = 2.776 Å, c = 4.999 Å
Nb ×2 at 0.2500 0.5000 0.6788
Pt ×2 at 0.2500 0.0000 0.1727
Volume 31.9 Å³ per formula unit, formation energy -30 kcal/mol

---

### LiFe4B4O12
Space group P1 (No. 1), 21 atoms in the conventional cell
Cell: a = 5.132 Å, b = 5.187 Å, c = 9.912 Å, α = 88.55 °, β = 88.17 °, γ = 60.56 °
Li ×1 at 0.6721 0.3502 0.1510
Fe ×1 at 0.6819 0.9779 0.3765
Fe ×1 at 0.0125 0.6816 0.1226
Fe ×1 at 0.9962 0.3328 0.8791
Fe ×1 at 0.3220 0.0028 0.6324
B ×1 at 0.3420 0.0034 0.1270
B ×1 at 0.0119 0.3256 0.3726
B ×1 at 0.9949 0.6608 0.6303
B ×1 at 0.6605 0.0025 0.8801
O ×1 at 0.2702 0.1162 0.4343
O ×1 at 0.0924 0.2600 0.0816
O ×1 at 0.5825 0.0273 0.1736
O ×1 at 0.9915 0.5901 0.3308
O ×1 at 0.6878 0.2461 0.8931
O ×1 at 0.7878 0.2702 0.3463
O ×1 at 0.2314 0.7016 0.6406
O ×1 at 0.3538 0.7384 0.1271
O ×1 at 0.9976 0.4035 0.6759
O ×1 at 0.4020 0.0207 0.8298
O ×1 at 0.8833 0.7299 0.9231
O ×1 at 0.7305 0.8798 0.5744
Volume 229.7 Å³ per formula unit, formation energy -1038 kcal/mol

---

### CuSn3
Space group Immm (No. 71), 8 atoms in the conventional cell
Cell: a = 3.353 Å, b = 4.353 Å, c = 12.478 Å
Cu ×2 at 0.5000 0.5000 0.0000
Sn ×4 at 0.5000 0.0000 0.6832
Sn ×2 at 0.5000 0.5000 0.5000
Volume 91.1 Å³ per formula unit, formation energy 9 kcal/mol